Relaxed crystal structures (calculated, machine-learned potential, ±1.2 kcal/mol per atom)

Hf3V2Ga4
Space group Pnma (No. 62), 72 atoms in the conventional cell
Cell: a = 16.676 Å, b = 5.377 Å, c = 13.543 Å
Hf ×4 at 0.9657 0.7500 0.8537; neighbours 8 Ga at 2.68–3.54 Å, 4 V at 3.28–3.37 Å, 5 Hf at 3.30–3.69 Å
Hf ×4 at 0.9334 0.7500 0.4690; neighbours 8 Ga at 2.92–3.10 Å, 2 V at 2.96 Å, 7 Hf at 3.23–4.03 Å
Hf ×4 at 0.9425 0.7500 0.2310; neighbours 8 Ga at 2.72–3.36 Å, 4 V at 2.92–3.10 Å, 4 Hf at 3.23–3.52 Å
Hf ×4 at 0.1749 0.7500 0.4710; neighbours 7 Ga at 2.69–2.96 Å, 4 V at 2.93–3.52 Å, 6 Hf at 3.34–4.03 Å
Hf ×4 at 0.6495 0.7500 0.3185; neighbours 7 Ga at 2.84–2.96 Å, 4 V at 3.01–3.36 Å, 6 Hf at 3.34–3.94 Å
Hf ×4 at 0.7901 0.7500 0.6876; neighbours 7 Ga at 2.74–2.94 Å, 4 V at 3.03–3.60 Å, 6 Hf at 3.37–3.80 Å
V ×8 at 0.3707 0.5080 0.4570; neighbours 6 Ga at 2.56–2.75 Å, 2 V at 2.60–2.78 Å, 6 Hf at 3.10–3.60 Å
V ×8 at 0.8121 0.5128 0.3399; neighbours 2 V at 2.55–2.83 Å, 5 Ga at 2.55–2.61 Å, 5 Hf at 2.92–3.03 Å
Ga ×4 at 0.0606 0.7500 0.6202; neighbours 3 Ga at 2.58–2.62 Å, 2 V at 2.61 Å, 7 Hf at 2.78–3.54 Å
Ga ×4 at 0.5161 0.7500 0.4483; neighbours 4 V at 2.67–2.75 Å, 5 Hf at 2.72–2.99 Å
Ga ×4 at 0.3081 0.7500 0.6068; neighbours 4 V at 2.56–2.63 Å, 5 Hf at 2.68–2.96 Å
Ga ×4 at 0.6230 0.7500 0.7019; neighbours 4 V at 2.56–2.58 Å, 1 Ga at 2.62 Å, 4 Hf at 2.73–2.93 Å
Ga ×4 at 0.2805 0.7500 0.3207; neighbours 4 V at 2.58–2.71 Å, 5 Hf at 2.69–2.94 Å
Ga ×4 at 0.7583 0.7500 0.4890; neighbours 4 V at 2.55–2.66 Å, 5 Hf at 2.74–2.96 Å
Ga ×8 at 0.9341 0.4929 0.6590; neighbours 3 Ga at 2.58–2.76 Å, 7 Hf at 2.80–3.10 Å
Volume 151.8 Å³ per formula unit, formation energy -104 kcal/mol

---

Li3FeP2O8
Space group R3 (No. 146), 126 atoms in the conventional cell
Cell: a = 8.318 Å, c = 22.584 Å
Li ×9 at 0.0096 0.6414 0.2173; neighbours 4 O at 1.90–2.17 Å
Li ×9 at 0.2848 0.9656 0.1194; neighbours 4 O at 1.86–2.11 Å
Li ×3 at 0.0000 0.0000 0.0522; neighbours 3 O at 1.92 Å
Li ×3 at 0.0000 0.0000 0.1679; neighbours 6 O at 1.99–2.40 Å
Li ×3 at 0.3333 0.6667 0.1317; neighbours 3 O at 1.92 Å
Fe ×3 at 0.3333 0.6667 0.0127; neighbours 6 O at 1.91–2.15 Å
Fe ×3 at 0.6667 0.3333 0.1800; neighbours 6 O at 1.97–2.03 Å
Fe ×3 at 0.3333 0.6667 0.3140; neighbours 6 O at 1.94–2.05 Å
P ×9 at 0.9653 0.6194 0.0818; neighbours 4 O at 1.50–1.57 Å
P ×9 at 0.2985 0.9984 0.2484; neighbours 4 O at 1.51–1.54 Å
O ×9 at 0.9131 0.7681 0.0923; neighbours 1 P at 1.52 Å, 3 Li at 1.86–2.40 Å
O ×9 at 0.8030 0.2460 0.2294; neighbours 1 P at 1.54 Å, 1 Li at 1.90 Å, 1 Fe at 1.97 Å
O ×9 at 0.4914 0.3727 0.0264; neighbours 1 P at 1.50 Å, 1 Fe at 1.94 Å
O ×9 at 0.5170 0.4273 0.1357; neighbours 1 P at 1.57 Å, 1 Fe at 2.03 Å, 2 Li at 2.11–2.17 Å
O ×9 at 0.1806 0.7162 0.0799; neighbours 1 P at 1.55 Å, 2 Li at 1.92–2.01 Å, 1 Fe at 2.15 Å
O ×9 at 0.0988 0.2571 0.1980; neighbours 1 P at 1.54 Å, 3 Li at 1.93–2.00 Å
O ×9 at 0.8104 0.7939 0.3038; neighbours 1 P at 1.51 Å, 1 Fe at 1.91 Å
O ×9 at 0.3984 0.8871 0.2588; neighbours 1 P at 1.54 Å, 1 Li at 1.93 Å, 1 Fe at 2.05 Å
Volume 150.3 Å³ per formula unit, formation energy -795 kcal/mol
Same arrangement of atoms: Li3CrP2O8